## Relaxed crystal structures (calculated, ±5 kJ/mol per atom)

### Mg14NbNi
Space group Pm (No. 6), 16 atoms in the conventional cell
Cell: a = 6.170 Å, b = 9.862 Å, c = 6.199 Å, β = 117.20 °
Mg ×1 at 0.8263 0.5000 0.1587; neighbours 12 Mg at 3.06–3.29 Å
Mg ×1 at 0.8326 0.5000 0.6618; neighbours 12 Mg at 3.05–3.27 Å
Mg ×1 at 0.3600 0.0000 0.6591; neighbours 8 Mg at 2.86–3.17 Å, 2 Nb at 2.98–3.20 Å, 1 Ni at 3.18 Å
Mg ×1 at 0.3402 0.5000 0.6643; neighbours 12 Mg at 3.05–3.35 Å
Mg ×1 at 0.3369 0.0000 0.1376; neighbours 1 Ni at 2.89 Å, 8 Mg at 2.96–3.17 Å, 2 Nb at 3.19–3.26 Å
Mg ×1 at 0.3259 0.5000 0.1666; neighbours 12 Mg at 3.05–3.27 Å
Mg ×2 at 0.6897 0.2222 0.8549; neighbours 10 Mg at 2.86–3.47 Å, 1 Ni at 2.93 Å, 1 Nb at 3.06 Å
Mg ×2 at 0.6549 0.2403 0.3398; neighbours 1 Nb at 2.88 Å, 1 Ni at 2.88 Å, 10 Mg at 2.96–3.23 Å
Mg ×2 at 0.1366 0.2289 0.3329; neighbours 1 Ni at 2.81 Å, 11 Mg at 2.92–3.47 Å, 1 Nb at 3.75 Å
Mg ×2 at 0.1607 0.2482 0.8324; neighbours 11 Mg at 2.98–3.23 Å, 1 Nb at 2.98 Å
Nb ×1 at 0.8613 0.0000 0.6242; neighbours 1 Ni at 2.51 Å, 12 Mg at 2.88–3.75 Å
Ni ×1 at 0.8329 0.0000 0.2076; neighbours 1 Nb at 2.51 Å, 8 Mg at 2.81–3.18 Å
Volume 335.5 Å³ per formula unit, formation energy 133 kJ/mol

### SrNi5As3
Space group Cmcm (No. 63), 36 atoms in the conventional cell
Cell: a = 3.730 Å, b = 12.175 Å, c = 11.876 Å
Sr ×4 at 0.0000 0.3353 0.7500; neighbours 7 As at 3.14–3.39 Å, 14 Ni at 3.35–3.78 Å, 2 Sr at 3.73 Å
Ni ×8 at 0.0000 0.3066 0.4334; neighbours 4 As at 2.28–2.43 Å, 5 Ni at 2.48–2.81 Å, 3 Sr at 3.35–3.78 Å
Ni ×4 at 0.0000 0.5000 0.5000; neighbours 4 As at 2.43 Å, 6 Ni at 2.48–2.60 Å, 2 Sr at 3.58 Å
Ni ×8 at 0.5000 0.4516 0.1445; neighbours 4 As at 2.38 Å, 5 Ni at 2.51–2.73 Å, 3 Sr at 3.43–3.71 Å
As ×8 at 0.5000 0.3793 0.9584; neighbours 7 Ni at 2.28–2.43 Å, 2 Sr at 3.14 Å
As ×4 at 0.0000 0.3863 0.2500; neighbours 6 Ni at 2.38 Å, 3 Sr at 3.28–3.39 Å
Volume 134.8 Å³ per formula unit, formation energy -522 kJ/mol

### Rb2NaAuCl6
Space group Fm-3m (No. 225), 40 atoms in the conventional cell
Cell: a = 10.241 Å
Rb ×8 at 0.7500 0.2500 0.7500; neighbours 12 Cl at 3.62 Å
Na ×4 at 0.0000 0.0000 0.0000; neighbours 6 Cl at 2.66 Å
Au ×4 at 0.0000 0.5000 0.0000; neighbours 6 Cl at 2.46 Å
Cl ×24 at 0.7398 0.0000 0.0000; neighbours 1 Au at 2.46 Å, 1 Na at 2.66 Å, 4 Rb at 3.62 Å
Volume 268.5 Å³ per formula unit, formation energy -1320 kJ/mol

* * *

## Relaxed crystal structure (±4 kJ/mol per atom)

K2MgTh3Mo8O32
Space group C2/c (No. 15), 184 atoms in the conventional cell
Cell: a = 18.506 Å, b = 17.952 Å, c = 9.349 Å, β = 90.79 °
K ×8 at 0.1162 0.7392 0.5644; neighbours 10 O at 2.74–3.51 Å
Th ×4 at 0.0000 0.8691 0.2500; neighbours 8 O at 2.36–2.42 Å
Th ×8 at 0.7479 0.3793 0.8363; neighbours 8 O at 2.33–2.50 Å
Mg ×4 at 0.0000 0.4124 0.2500; neighbours 6 O at 2.02–2.09 Å
Mo ×8 at 0.6178 0.4775 0.5447; neighbours 4 O at 1.76 Å
Mo ×8 at 0.0906 0.7408 0.9668; neighbours 4 O at 1.74–1.79 Å
Mo ×8 at 0.8784 0.4652 0.5333; neighbours 4 O at 1.73–1.78 Å
Mo ×8 at 0.7129 0.3220 0.2598; neighbours 4 O at 1.71–1.80 Å
O ×8 at 0.1187 0.8198 0.3034; neighbours 1 Mo at 1.80 Å, 1 Th at 2.41 Å, 1 K at 2.84 Å
O ×8 at 0.0561 0.6744 0.8494; neighbours 1 Mo at 1.74 Å, 1 Mg at 2.08 Å, 2 K at 3.13–3.50 Å
O ×8 at 0.8282 0.4087 0.6535; neighbours 1 Mo at 1.78 Å, 1 Th at 2.34 Å, 1 K at 3.51 Å
O ×8 at 0.2536 0.7341 0.3031; neighbours 1 Mo at 1.79 Å, 1 Th at 2.42 Å, 1 K at 2.74 Å
O ×8 at 0.0175 0.7807 0.0641; neighbours 1 Mo at 1.79 Å, 1 Th at 2.38 Å, 1 K at 2.83 Å
O ×8 at 0.9435 0.5113 0.6346; neighbours 1 Mo at 1.73 Å, 1 Mg at 2.02 Å
O ×8 at 0.9228 0.4075 0.4105; neighbours 1 Mo at 1.76 Å, 1 Mg at 2.09 Å, 1 K at 2.74 Å
O ×8 at 0.0449 0.9295 0.4653; neighbours 1 Mo at 1.76 Å, 1 Th at 2.42 Å
O ×8 at 0.6724 0.4122 0.6365; neighbours 1 Mo at 1.76 Å, 1 Th at 2.39 Å, 1 K at 3.34 Å
O ×8 at 0.6676 0.5253 0.4151; neighbours 1 Mo at 1.76 Å, 1 Th at 2.39 Å
O ×8 at 0.1540 0.7014 0.0879; neighbours 1 Mo at 1.77 Å, 1 Th at 2.42 Å
O ×8 at 0.8242 0.5338 0.4460; neighbours 1 Mo at 1.78 Å, 1 Th at 2.33 Å
O ×8 at 0.1316 0.8096 0.8618; neighbours 1 Mo at 1.76 Å, 1 Th at 2.50 Å, 1 K at 3.06 Å
O ×8 at 0.7287 0.3478 0.0794; neighbours 1 Mo at 1.78 Å, 1 Th at 2.37 Å
O ×8 at 0.5852 0.5432 0.6689; neighbours 1 Mo at 1.77 Å, 1 Th at 2.36 Å
O ×8 at 0.7565 0.3851 0.3667; neighbours 1 Mo at 1.71 Å, 1 K at 3.30 Å
Volume 776.4 Å³ per formula unit, formation energy -11238 kJ/mol